Relaxed crystal structures (calculated, ±1.2 kcal/mol per atom)

KFeH24C14N8
Space group C2/m (No. 12), 96 atoms in the conventional cell
Cell: a = 12.250 Å, b = 12.063 Å, c = 8.637 Å, β = 134.79 °
K ×2 at 0.5000 0.5000 0.0000; neighbours 6 N at 2.91–3.08 Å
Fe ×2 at 0.5000 0.0000 0.0000; neighbours 6 C at 1.94 Å
H ×8 at 0.8328 0.8670 0.3868; neighbours 1 C at 1.08 Å
H ×8 at 0.4466 0.8718 0.2796; neighbours 1 C at 1.08 Å
H ×8 at 0.8674 0.7661 0.5690; neighbours 1 C at 1.09 Å
H ×8 at 0.3007 0.7701 0.1662; neighbours 1 C at 1.09 Å
H ×8 at 0.0036 0.8740 0.6712; neighbours 1 C at 1.09 Å
H ×8 at 0.3323 0.8771 0.3367; neighbours 1 C at 1.09 Å
C ×4 at 0.8175 0.5000 0.9480; neighbours 1 N at 1.17 Å, 1 Fe at 1.95 Å
C ×4 at 0.8643 0.5000 0.6854; neighbours 1 N at 1.17 Å, 1 Fe at 1.94 Å
C ×4 at 0.5000 0.1619 0.0000; neighbours 1 N at 1.17 Å, 1 Fe at 1.95 Å
C ×8 at 0.9195 0.8193 0.5341; neighbours 3 H at 1.08 Å, 1 N at 1.49 Å
C ×8 at 0.3862 0.8232 0.3054; neighbours 3 H at 1.08 Å, 1 N at 1.49 Å
N ×4 at 0.5000 0.2587 0.0000; neighbours 1 C at 1.17 Å, 1 K at 2.91 Å
N ×4 at 0.7111 0.5000 0.9244; neighbours 1 C at 1.17 Å, 1 K at 3.08 Å
N ×4 at 0.7809 0.5000 0.4959; neighbours 1 C at 1.17 Å, 1 K at 3.07 Å
N ×4 at 0.0000 0.7481 0.5000; neighbours 4 C at 1.49 Å
Volume 452.9 Å³ per formula unit, formation energy -76 kcal/mol

---

K3FeH3C6O12
Space group P2_1/c (No. 14), 100 atoms in the conventional cell
Cell: a = 7.211 Å, b = 22.944 Å, c = 8.995 Å, β = 105.27 °
K ×4 at 0.4274 0.1632 0.1116; neighbours 8 O at 2.68–3.37 Å
K ×4 at 0.9051 0.5894 0.1024; neighbours 8 O at 2.59–2.87 Å
K ×4 at 0.7357 0.9694 0.1948; neighbours 7 O at 2.65–3.30 Å
Fe ×4 at 0.9101 0.3370 0.2941; neighbours 5 O at 2.03–2.08 Å
H ×4 at 0.4469 0.8915 0.3030; neighbours 1 O at 1.00 Å
H ×4 at 0.3611 0.2103 0.5927
H ×4 at 0.6492 0.7853 0.3278
C ×4 at 0.1021 0.2299 0.3069; neighbours 2 O at 1.23–1.28 Å, 1 C at 1.56 Å
C ×4 at 0.7619 0.4331 0.0350; neighbours 2 O at 1.23–1.27 Å, 1 C at 1.54 Å
C ×4 at 0.5453 0.4198 0.9889; neighbours 2 O at 1.21–1.32 Å, 1 C at 1.54 Å
C ×4 at 0.8831 0.2159 0.2478; neighbours 2 O at 1.24–1.27 Å, 1 C at 1.56 Å
C ×4 at 0.7267 0.4124 0.4633; neighbours 2 O at 1.23–1.28 Å, 1 C at 1.56 Å
C ×4 at 0.9462 0.4250 0.5246; neighbours 2 O at 1.23–1.28 Å, 1 C at 1.56 Å
O ×4 at 0.4530 0.0729 0.3570; neighbours 1 C at 1.21 Å, 2 K at 2.73–3.00 Å
O ×4 at 0.0019 0.9603 0.8697; neighbours 1 C at 1.23 Å, 2 K at 2.59–2.66 Å
O ×4 at 0.6799 0.3730 0.3586; neighbours 1 C at 1.28 Å, 1 Fe at 2.07 Å, 1 K at 3.37 Å
O ×4 at 0.0543 0.3972 0.4573; neighbours 1 C at 1.28 Å, 1 Fe at 2.08 Å, 2 K at 2.83–3.02 Å
O ×4 at 0.2206 0.1911 0.3090; neighbours 1 C at 1.23 Å, 2 K at 2.68–2.70 Å
O ×4 at 0.4619 0.4026 0.0961; neighbours 1 H at 1.00 Å, 1 C at 1.32 Å, 2 K at 2.78–3.05 Å
O ×4 at 0.8768 0.3973 0.1197; neighbours 1 C at 1.27 Å, 1 Fe at 2.06 Å, 2 K at 2.87–3.30 Å
O ×4 at 0.6097 0.0602 0.0136; neighbours 1 C at 1.23 Å, 3 K at 2.65–2.95 Å
O ×4 at 0.8075 0.0223 0.4769; neighbours 1 C at 1.23 Å, 3 K at 2.74–2.82 Å
O ×4 at 0.8299 0.1645 0.2314; neighbours 1 C at 1.24 Å, 2 K at 2.71–2.82 Å
O ×4 at 0.1404 0.2827 0.3498; neighbours 1 C at 1.28 Å, 1 Fe at 2.03 Å, 1 K at 2.97 Å
O ×4 at 0.7742 0.2603 0.2213; neighbours 1 C at 1.27 Å, 1 Fe at 2.04 Å, 1 K at 3.30 Å
Volume 358.9 Å³ per formula unit, formation energy -792 kcal/mol

---

KFe3HC11O11
Space group P2_1/c (No. 14), 108 atoms in the conventional cell
Cell: a = 11.623 Å, b = 8.955 Å, c = 14.965 Å, β = 94.47 °
K ×4 at 0.2136 0.6849 0.0251; neighbours 8 O at 2.70–3.50 Å
Fe ×4 at 0.3653 0.1948 0.2793; neighbours 4 C at 1.78–1.82 Å, 2 Fe at 2.68 Å
Fe ×4 at 0.2154 0.2732 0.3980; neighbours 1 H at 1.66 Å, 4 C at 1.76–1.95 Å, 2 Fe at 2.56–2.68 Å
Fe ×4 at 0.1358 0.1995 0.2398; neighbours 1 H at 1.68 Å, 4 C at 1.77–1.92 Å, 2 Fe at 2.56–2.69 Å
H ×4 at 0.1474 0.3490 0.3077; neighbours 2 Fe at 1.66–1.68 Å
C ×4 at 0.3428 0.3868 0.2479; neighbours 1 O at 1.15 Å, 1 Fe at 1.80 Å
C ×4 at 0.4166 0.1436 0.1732; neighbours 1 O at 1.14 Å, 1 Fe at 1.80 Å
C ×4 at 0.4938 0.2353 0.3473; neighbours 1 O at 1.15 Å, 1 Fe at 1.78 Å
C ×4 at 0.3649 0.0017 0.3165; neighbours 1 O at 1.14 Å, 1 Fe at 1.82 Å
C ×4 at 0.2703 0.4615 0.4173; neighbours 1 O at 1.15 Å, 1 Fe at 1.82 Å
C ×4 at 0.3029 0.1680 0.4771; neighbours 1 O at 1.15 Å, 1 Fe at 1.77 Å
C ×4 at 0.1536 0.0861 0.3488; neighbours 1 O at 1.19 Å, 2 Fe at 1.92–1.95 Å
C ×4 at 0.0915 0.2971 0.4572; neighbours 1 O at 1.15 Å, 1 Fe at 1.76 Å
C ×4 at 0.9830 0.1833 0.2391; neighbours 1 O at 1.15 Å, 1 Fe at 1.78 Å
C ×4 at 0.1625 0.0420 0.1732; neighbours 1 O at 1.15 Å, 1 Fe at 1.77 Å
C ×4 at 0.1304 0.3489 0.1580; neighbours 1 O at 1.15 Å, 1 Fe at 1.81 Å
O ×4 at 0.3399 0.5098 0.2262; neighbours 1 C at 1.15 Å
O ×4 at 0.4492 0.1085 0.1062; neighbours 1 C at 1.14 Å
O ×4 at 0.5767 0.2616 0.3913; neighbours 1 C at 1.15 Å, 1 K at 2.74 Å
O ×4 at 0.3734 0.8802 0.3399; neighbours 1 C at 1.14 Å, 1 K at 3.50 Å
O ×4 at 0.2993 0.5810 0.4350; neighbours 1 C at 1.15 Å, 1 K at 2.72 Å
O ×4 at 0.3549 0.0904 0.5267; neighbours 1 C at 1.15 Å, 1 K at 2.96 Å
O ×4 at 0.1331 0.9651 0.3770; neighbours 1 C at 1.19 Å, 1 K at 2.70 Å
O ×4 at 0.0080 0.3104 0.4932; neighbours 1 C at 1.15 Å, 1 K at 2.80 Å
O ×4 at 0.8850 0.1709 0.2395; neighbours 1 C at 1.15 Å
O ×4 at 0.1790 0.9388 0.1299; neighbours 1 C at 1.15 Å, 1 K at 2.81 Å
O ×4 at 0.1210 0.4437 0.1061; neighbours 1 C at 1.15 Å, 1 K at 2.74 Å
Volume 388.3 Å³ per formula unit, formation energy -486 kcal/mol